Relaxed crystal structures (computed, from a machine-learned potential, ±0.7 kcal/mol per atom)

Al3P2O16
Space group P-1 (No. 2), 42 atoms in the conventional cell
Cell: a = 7.047 Å, b = 7.697 Å, c = 10.321 Å, α = 68.18 °, β = 82.68 °, γ = 87.22 °
Al ×2 at 0.2195 0.8881 0.2600; neighbours 5 O at 1.74–1.88 Å
Al ×2 at 0.0964 0.5144 0.2198; neighbours 5 O at 1.80–1.92 Å
Al ×2 at 0.3665 0.9203 0.7157; neighbours 4 O at 1.73–1.80 Å
P ×2 at 0.2499 0.1464 0.4258; neighbours 4 O at 1.51–1.55 Å
P ×2 at 0.0086 0.2319 0.0761; neighbours 4 O at 1.52–1.55 Å
O ×2 at 0.1839 0.9816 0.3938; neighbours 1 P at 1.53 Å, 1 Al at 1.77 Å
O ×2 at 0.2500 0.0831 0.5850; neighbours 1 P at 1.53 Å, 1 Al at 1.73 Å
O ×2 at 0.4572 0.1980 0.3543; neighbours 1 P at 1.55 Å, 1 Al at 1.74 Å
O ×2 at 0.1215 0.3150 0.3787; neighbours 1 P at 1.51 Å, 1 Al at 1.80 Å
O ×2 at 0.1142 0.3638 0.1210; neighbours 1 P at 1.52 Å, 1 Al at 1.80 Å
O ×2 at 0.1071 0.0412 0.1202; neighbours 1 P at 1.53 Å, 1 Al at 1.74 Å
O ×2 at 0.7999 0.2082 0.1478; neighbours 1 P at 1.55 Å, 1 Al at 1.73 Å
O ×2 at 0.0126 0.3054 0.9176; neighbours 1 P at 1.52 Å, 1 Al at 1.80 Å
O ×2 at 0.0898 0.6695 0.3293; neighbours 1 O at 1.57 Å, 2 Al at 1.81–1.92 Å
O ×2 at 0.7505 0.4592 0.3246; neighbours 1 O at 1.20 Å
O ×2 at 0.2819 0.6619 0.2353; neighbours 1 O at 1.57 Å, 2 Al at 1.83–1.88 Å
O ×2 at 0.4772 0.9561 0.2239; neighbours 2 Al at 1.80–1.87 Å
O ×2 at 0.6271 0.8260 0.1521; neighbours 1 O at 1.20 Å
O ×2 at 0.6851 0.4871 0.4287; neighbours 1 O at 1.20 Å
O ×2 at 0.4993 0.5308 0.9372; neighbours 1 O at 1.20 Å
O ×2 at 0.5686 0.8121 0.0526; neighbours 1 O at 1.20 Å
Volume 257.7 Å³ per formula unit, formation energy −938 kcal/mol

---

AlPO4
Space group Pbca (No. 61), 96 atoms in the conventional cell
Cell: a = 8.838 Å, b = 20.022 Å, c = 9.770 Å
Al ×8 at 0.3752 0.4514 0.3363; neighbours 4 O at 1.73 Å
Al ×8 at 0.2064 0.2039 0.5641; neighbours 4 O at 1.72–1.74 Å
P ×8 at 0.3635 0.2956 0.3454; neighbours 4 O at 1.51 Å
P ×8 at 0.2872 0.9518 0.0628; neighbours 4 O at 1.52 Å
O ×8 at 0.8375 0.2172 0.8063; neighbours 1 P at 1.52 Å, 1 Al at 1.74 Å
O ×8 at 0.2468 0.7462 0.9274; neighbours 1 P at 1.51 Å, 1 Al at 1.72 Å
O ×8 at 0.7120 0.3794 0.4848; neighbours 1 P at 1.52 Å, 1 Al at 1.74 Å
O ×8 at 0.0644 0.4681 0.1353; neighbours 1 P at 1.53 Å, 1 Al at 1.73 Å
O ×8 at 0.1654 0.6310 0.8781; neighbours 1 P at 1.53 Å, 1 Al at 1.74 Å
O ×8 at 0.3415 0.0362 0.6632; neighbours 1 P at 1.52 Å, 1 Al at 1.74 Å
O ×8 at 0.4746 0.7767 0.1199; neighbours 1 P at 1.52 Å, 1 Al at 1.73 Å
O ×8 at 0.7667 0.9967 0.5609; neighbours 1 P at 1.52 Å, 1 Al at 1.73 Å
Volume 108.1 Å³ per formula unit, formation energy −413 kcal/mol

---

AlPO4
Space group P1 (No. 1), 72 atoms in the conventional cell
Cell: a = 7.594 Å, b = 8.650 Å, c = 20.053 Å, α = 100.36 °, β = 93.82 °, γ = 103.99 °
Al: neighbours 3 to 6 O at 1.70–2.12 Å
P: neighbours 2 to 4 O at 1.45–1.92 Å
O: neighbours 0 to 2 P at 1.45–1.92 Å, 0 to 2 Al at 1.70–2.12 Å, 0 to 1 O at 1.33–1.36 Å
Volume 104.1 Å³ per formula unit, formation energy −323 kcal/mol

---

AlPO4
Space group P1 (No. 1), 108 atoms in the conventional cell
Cell: a = 8.162 Å, b = 17.130 Å, c = 18.422 Å, α = 64.05 °, β = 87.08 °, γ = 89.71 °
Al: neighbours 3 to 5 O at 1.65–2.03 Å
P: neighbours 3 to 4 O at 1.44–1.74 Å
O: neighbours 0 to 2 P at 1.44–1.74 Å, 0 to 3 Al at 1.65–2.03 Å
Volume 128.5 Å³ per formula unit, formation energy −348 kcal/mol

---

AlPO4
Space group P1 (No. 1), 48 atoms in the conventional cell
Cell: a = 6.960 Å, b = 7.473 Å, c = 12.881 Å, α = 90.29 °, β = 90.35 °, γ = 107.34 °
Al ×1 at 0.9268 0.8530 0.2888; neighbours 5 O at 1.78–2.02 Å
Al ×1 at 0.8878 0.5584 0.7085; neighbours 5 O at 1.80–2.00 Å
Al ×1 at 0.0728 0.1470 0.7110; neighbours 5 O at 1.78–2.02 Å
Al ×1 at 0.4723 0.2667 0.7670; neighbours 5 O at 1.76–2.04 Å
Al ×1 at 0.5273 0.7333 0.2328; neighbours 5 O at 1.76–2.04 Å
Al ×1 at 0.1117 0.4415 0.2913; neighbours 5 O at 1.80–2.00 Å
Al ×1 at 0.6113 0.4386 0.3231; neighbours 5 O at 1.78–2.06 Å
Al ×1 at 0.3883 0.5614 0.6767; neighbours 5 O at 1.78–2.06 Å
P ×1 at 0.2515 0.5657 0.0578; neighbours 2 O at 1.51 Å
P ×1 at 0.2486 0.8332 0.8288; neighbours 3 O at 1.61–1.69 Å
P ×1 at 0.1194 0.3064 0.5176; neighbours 4 O at 1.50–1.63 Å
P ×1 at 0.6209 0.9456 0.7196; neighbours 4 O at 1.50–1.60 Å
P ×1 at 0.7509 0.1667 0.1710; neighbours 3 O at 1.61–1.69 Å
P ×1 at 0.7481 0.4344 0.9420; neighbours 2 O at 1.51 Å
P ×1 at 0.8802 0.6936 0.4822; neighbours 4 O at 1.50–1.63 Å
P ×1 at 0.3787 0.0544 0.2803; neighbours 4 O at 1.50–1.60 Å
O ×1 at 0.5418 0.7936 0.6399; neighbours 1 P at 1.50 Å, 1 Al at 1.81 Å
O ×1 at 0.1126 0.4791 0.1456; neighbours 1 P at 1.51 Å, 1 Al at 1.90 Å
O ×1 at 0.2380 0.0274 0.7787; neighbours 1 P at 1.61 Å, 2 Al at 1.87–2.04 Å
O ×1 at 0.4375 0.7138 0.0995; neighbours 1 P at 1.52 Å, 1 Al at 1.81 Å
O ×1 at 0.8426 0.9805 0.7481; neighbours 1 P at 1.53 Å, 1 Al at 1.78 Å
O ×1 at 0.9579 0.9214 0.0145; neighbours 1 O at 1.21 Å
O ×1 at 0.3840 0.5074 0.2856; neighbours 3 Al at 1.81–1.87 Å
O ×1 at 0.7096 0.5253 0.4474; neighbours 1 P at 1.51 Å, 1 Al at 1.78 Å
O ×1 at 0.4994 0.8703 0.8231; neighbours 2 P at 1.60–1.69 Å
O ×1 at 0.9112 0.7094 0.5974; neighbours 1 P at 1.50 Å, 1 Al at 1.80 Å
O ×1 at 0.1570 0.0195 0.2518; neighbours 1 P at 1.53 Å, 1 Al at 1.78 Å
O ×1 at 0.1810 0.6823 0.7349; neighbours 1 P at 1.62 Å, 2 Al at 2.00–2.06 Å
O ×1 at 0.7615 0.9726 0.2212; neighbours 1 P at 1.61 Å, 2 Al at 1.87–2.04 Å
O ×1 at 0.8186 0.3177 0.2648; neighbours 1 P at 1.62 Å, 2 Al at 2.00–2.06 Å
O ×1 at 0.7359 0.6478 0.2458; neighbours 3 Al at 1.76–1.85 Å
O ×1 at 0.0580 0.6568 0.3300; neighbours 1 O at 1.46 Å, 2 Al at 1.82–2.02 Å
O ×1 at 0.4579 0.2064 0.3600; neighbours 1 P at 1.50 Å, 1 Al at 1.81 Å
O ×1 at 0.6156 0.4926 0.7142; neighbours 3 Al at 1.81–1.87 Å
O ×1 at 0.8870 0.5210 0.8542; neighbours 1 P at 1.51 Å, 1 Al at 1.90 Å
O ×1 at 0.0884 0.2906 0.4024; neighbours 1 P at 1.50 Å, 1 Al at 1.80 Å
O ×1 at 0.5621 0.2863 0.9004; neighbours 1 P at 1.52 Å, 1 Al at 1.81 Å
O ×1 at 0.5816 0.1265 0.6914; neighbours 1 P at 1.50 Å, 1 Al at 1.76 Å
O ×1 at 0.8710 0.8680 0.4242; neighbours 1 P at 1.52 Å, 1 Al at 1.80 Å
O ×1 at 0.9416 0.3432 0.6698; neighbours 1 O at 1.46 Å, 2 Al at 1.82–2.02 Å
O ×1 at 0.0928 0.6699 0.4424; neighbours 1 O at 1.46 Å, 1 P at 1.63 Å
O ×1 at 0.4180 0.8735 0.3085; neighbours 1 P at 1.50 Å, 1 Al at 1.76 Å
O ×1 at 0.2637 0.3522 0.7540; neighbours 3 Al at 1.76–1.85 Å
O ×1 at 0.2900 0.4747 0.5524; neighbours 1 P at 1.51 Å, 1 Al at 1.78 Å
O ×1 at 0.9068 0.3301 0.5574; neighbours 1 O at 1.46 Å, 1 P at 1.63 Å
O ×1 at 0.5002 0.1296 0.1768; neighbours 2 P at 1.60–1.69 Å
O ×1 at 0.0514 0.0787 0.9897; neighbours 1 O at 1.21 Å
O ×1 at 0.1286 0.1320 0.5757; neighbours 1 P at 1.52 Å, 1 Al at 1.80 Å
Volume 79.9 Å³ per formula unit, formation energy −336 kcal/mol

---

AlPO4
Space group Cm (No. 8), 432 atoms in the conventional cell
Cell: a = 18.485 Å, b = 32.030 Å, c = 16.595 Å, β = 90.00 °
Volume 136.5 Å³ per formula unit, formation energy −412 kcal/mol

---

AlPO4
Space group P1 (No. 1), 60 atoms in the conventional cell
Cell: a = 8.332 Å, b = 12.123 Å, c = 12.267 Å, α = 98.81 °, β = 109.76 °, γ = 110.09 °
Al ×1 at 0.6392 0.0484 0.8485; neighbours 4 O at 1.72–1.74 Å
Al ×1 at 0.6342 0.3403 0.5425; neighbours 4 O at 1.72–1.74 Å
Al ×1 at 0.3344 0.1787 0.1003; neighbours 4 O at 1.72–1.74 Å
Al ×1 at 0.7526 0.6654 0.4508; neighbours 4 O at 1.72–1.74 Å
Al ×1 at 0.3412 0.9072 0.3984; neighbours 4 O at 1.73 Å
Al ×1 at 0.0462 0.8096 0.8957; neighbours 4 O at 1.72 Å
Al ×1 at 0.3234 0.5985 0.6697; neighbours 4 O at 1.72–1.74 Å
Al ×1 at 0.0524 0.1083 0.6194; neighbours 4 O at 1.72 Å
Al ×1 at 0.0539 0.4007 0.3158; neighbours 4 O at 1.73 Å
Al ×1 at 0.7398 0.9444 0.1586; neighbours 4 O at 1.73 Å
P ×1 at 0.9550 0.6018 0.6714; neighbours 4 O at 1.51 Å
P ×1 at 0.3755 0.6677 0.4498; neighbours 4 O at 1.51 Å
P ×1 at 0.9663 0.9014 0.3951; neighbours 4 O at 1.52 Å
P ×1 at 0.9548 0.1820 0.1024; neighbours 4 O at 1.52 Å
P ×1 at 0.3663 0.9393 0.1579; neighbours 4 O at 1.51 Å
P ×1 at 0.2565 0.3360 0.5420; neighbours 4 O at 1.51 Å
P ×1 at 0.2650 0.0494 0.8486; neighbours 4 O at 1.51 Å
P ×1 at 0.6717 0.3977 0.3146; neighbours 4 O at 1.52 Å
P ×1 at 0.6644 0.8079 0.8939; neighbours 4 O at 1.52 Å
P ×1 at 0.6891 0.1169 0.6242; neighbours 4 O at 1.52 Å
O ×1 at 0.8380 0.0928 0.1505; neighbours 1 P at 1.52 Å, 1 Al at 1.74 Å
O ×1 at 0.6091 0.0878 0.7161; neighbours 1 P at 1.52 Å, 1 Al at 1.72 Å
O ×1 at 0.8821 0.1159 0.6670; neighbours 1 P at 1.52 Å, 1 Al at 1.73 Å
O ×1 at 0.3426 0.6786 0.5651; neighbours 1 P at 1.52 Å, 1 Al at 1.74 Å
O ×1 at 0.9291 0.6809 0.5869; neighbours 1 P at 1.53 Å, 1 Al at 1.74 Å
O ×1 at 0.4866 0.6916 0.8140; neighbours 1 P at 1.52 Å, 1 Al at 1.72 Å
O ×1 at 0.9421 0.9904 0.4832; neighbours 1 P at 1.52 Å, 1 Al at 1.73 Å
O ×1 at 0.1253 0.1573 0.1121; neighbours 1 P at 1.52 Å, 1 Al at 1.73 Å
O ×1 at 0.0178 0.3133 0.1772; neighbours 1 P at 1.52 Å, 1 Al at 1.73 Å
O ×1 at 0.3553 0.4668 0.6291; neighbours 1 P at 1.52 Å, 1 Al at 1.73 Å
O ×1 at 0.4406 0.0257 0.8756; neighbours 1 P at 1.52 Å, 1 Al at 1.74 Å
O ×1 at 0.5597 0.0210 0.5005; neighbours 1 P at 1.52 Å, 1 Al at 1.73 Å
O ×1 at 0.7080 0.2438 0.6146; neighbours 1 P at 1.52 Å, 1 Al at 1.72 Å
O ×1 at 0.1729 0.9256 0.4425; neighbours 1 P at 1.52 Å, 1 Al at 1.73 Å
O ×1 at 0.6578 0.3260 0.4057; neighbours 1 P at 1.53 Å, 1 Al at 1.74 Å
O ×1 at 0.5119 0.3223 0.1901; neighbours 1 P at 1.52 Å, 1 Al at 1.72 Å
O ×1 at 0.8469 0.7695 0.3834; neighbours 1 P at 1.52 Å, 1 Al at 1.72 Å
O ×1 at 0.5501 0.9252 0.1947; neighbours 1 P at 1.52 Å, 1 Al at 1.73 Å
O ×1 at 0.8347 0.7833 0.9047; neighbours 1 P at 1.52 Å, 1 Al at 1.72 Å
O ×1 at 0.3329 0.7621 0.3922; neighbours 1 P at 1.51 Å, 1 Al at 1.73 Å
O ×1 at 0.3999 0.3028 0.5116; neighbours 1 P at 1.52 Å, 1 Al at 1.73 Å
O ×1 at 0.2118 0.0781 0.7291; neighbours 1 P at 1.51 Å, 1 Al at 1.73 Å
O ×1 at 0.8595 0.4273 0.3071; neighbours 1 P at 1.52 Å, 1 Al at 1.73 Å
O ×1 at 0.1020 0.3263 0.4252; neighbours 1 P at 1.52 Å, 1 Al at 1.74 Å
O ×1 at 0.8367 0.1650 0.9703; neighbours 1 P at 1.52 Å, 1 Al at 1.74 Å
O ×1 at 0.7678 0.4924 0.6350; neighbours 1 P at 1.52 Å, 1 Al at 1.74 Å
O ×1 at 0.2933 0.9223 0.2546; neighbours 1 P at 1.51 Å, 1 Al at 1.73 Å
O ×1 at 0.6554 0.5169 0.3544; neighbours 1 P at 1.52 Å, 1 Al at 1.73 Å
O ×1 at 0.2212 0.8421 0.0376; neighbours 1 P at 1.52 Å, 1 Al at 1.73 Å
O ×1 at 0.0252 0.6791 0.8013; neighbours 1 P at 1.51 Å, 1 Al at 1.73 Å
O ×1 at 0.9040 0.9201 0.2706; neighbours 1 P at 1.52 Å, 1 Al at 1.73 Å
O ×1 at 0.4024 0.0676 0.1461; neighbours 1 P at 1.52 Å, 1 Al at 1.73 Å
O ×1 at 0.1690 0.2477 0.6019; neighbours 1 P at 1.51 Å, 1 Al at 1.72 Å
O ×1 at 0.5799 0.6915 0.4830; neighbours 1 P at 1.52 Å, 1 Al at 1.73 Å
O ×1 at 0.2475 0.5397 0.3593; neighbours 1 P at 1.52 Å, 1 Al at 1.73 Å
O ×1 at 0.0970 0.5535 0.6611; neighbours 1 P at 1.52 Å, 1 Al at 1.73 Å
O ×1 at 0.1049 0.9345 0.8406; neighbours 1 P at 1.52 Å, 1 Al at 1.74 Å
O ×1 at 0.3035 0.1585 0.9498; neighbours 1 P at 1.53 Å, 1 Al at 1.74 Å
O ×1 at 0.6655 0.8410 0.0186; neighbours 1 P at 1.52 Å, 1 Al at 1.73 Å
O ×1 at 0.6680 0.9124 0.8381; neighbours 1 P at 1.53 Å, 1 Al at 1.74 Å
Volume 104.3 Å³ per formula unit, formation energy −414 kcal/mol

---

AlPO4
Space group Pca2_1 (No. 29), 96 atoms in the conventional cell
Cell: a = 19.245 Å, b = 8.366 Å, c = 9.978 Å
Al ×4 at 0.0326 0.9302 0.1203; neighbours 4 O at 1.73 Å
Al ×4 at 0.4239 0.4280 0.8809; neighbours 4 O at 1.73 Å
Al ×4 at 0.7242 0.0699 0.3249; neighbours 4 O at 1.73 Å
Al ×4 at 0.3203 0.4330 0.5388; neighbours 4 O at 1.72 Å
P ×4 at 0.1799 0.0587 0.0482; neighbours 4 O at 1.52 Å
P ×4 at 0.2257 0.5587 0.3150; neighbours 4 O at 1.52 Å
P ×4 at 0.5752 0.9469 0.3961; neighbours 4 O at 1.52 Å
P ×4 at 0.5320 0.4478 0.1057; neighbours 4 O at 1.52 Å
O ×4 at 0.7263 0.0068 0.1591; neighbours 1 P at 1.52 Å, 1 Al at 1.74 Å
O ×4 at 0.7829 0.9564 0.4150; neighbours 1 P at 1.52 Å, 1 Al at 1.73 Å
O ×4 at 0.4757 0.7265 0.6463; neighbours 1 P at 1.52 Å, 1 Al at 1.73 Å
O ×4 at 0.0295 0.0288 0.2729; neighbours 1 P at 1.52 Å, 1 Al at 1.73 Å
O ×4 at 0.2521 0.7311 0.8362; neighbours 1 P at 1.52 Å, 1 Al at 1.73 Å
O ×4 at 0.0307 0.4482 0.2308; neighbours 1 P at 1.52 Å, 1 Al at 1.74 Å
O ×4 at 0.1003 0.5307 0.0305; neighbours 1 P at 1.52 Å, 1 Al at 1.73 Å
O ×4 at 0.1638 0.2339 0.0754; neighbours 1 P at 1.52 Å, 1 Al at 1.73 Å
O ×4 at 0.4723 0.4972 0.0152; neighbours 1 P at 1.52 Å, 1 Al at 1.73 Å
O ×4 at 0.1401 0.9504 0.3857; neighbours 1 P at 1.52 Å, 1 Al at 1.74 Å
O ×4 at 0.7245 0.5503 0.8897; neighbours 1 P at 1.52 Å, 1 Al at 1.72 Å
O ×4 at 0.0962 0.2283 0.4057; neighbours 1 P at 1.52 Å, 1 Al at 1.73 Å
O ×4 at 0.6121 0.0345 0.0433; neighbours 1 P at 1.52 Å, 1 Al at 1.74 Å
O ×4 at 0.5352 0.9961 0.5205; neighbours 1 P at 1.52 Å, 1 Al at 1.73 Å
O ×4 at 0.3479 0.5370 0.8679; neighbours 1 P at 1.52 Å, 1 Al at 1.73 Å
O ×4 at 0.7712 0.4824 0.6667; neighbours 1 P at 1.52 Å, 1 Al at 1.74 Å
Volume 100.4 Å³ per formula unit, formation energy −414 kcal/mol